Crystal structures of Ac2S3 (computed, ±7 meV/atom)

a) I-42d, 135.1 Å³ per formula unit, energy above the lowest 0 meV/atom
   Ac: 8 S at 2.96–3.39 Å
   Ac: 8 S at 2.98–3.19 Å
   Ac: 8 S at 3.00–3.24 Å
   S: 6 Ac at 3.00–3.39 Å
   S: 5 Ac at 2.96–3.19 Å
   S: 5 Ac at 2.97–3.19 Å

b) R-3c, 159.3 Å³ per formula unit, energy above the lowest 77 meV/atom
   Ac: 6 S at 2.93–3.01 Å
   S: 4 Ac at 2.93–3.01 Å

* * *

Crystal structures of Ac3Ag

1) I4/mmm, 143.5 Å³ per formula unit, relative energy 9 meV/atom; a = 5.133 Å, c = 10.894 Å
   Ac (0.000, 0.500, 0.250): 12 Ac at 3.63–5.13 Å, 4 Ag at 3.74 Å
   Ac (0.500, 0.500, 0.000): 4 Ag at 3.63 Å, 12 Ac at 3.74–5.13 Å
   Ag (0.500, 0.500, 0.500): 12 Ac at 3.63–3.74 Å

2) P6_3/mmc, 143.6 Å³ per formula unit, relative energy 0 meV/atom; a = 7.548 Å, c = 5.821 Å
   Ac (0.349, 0.174, 0.750): 4 Ag at 3.58–3.78 Å, 12 Ac at 3.60–5.16 Å
   Ag (0.667, 0.333, 0.250): 12 Ac at 3.58–3.78 Å

* * *

Crystal structures of Ac3Cd (±3 kJ/mol)

a) I4/mmm, 147.9 Å³ per formula unit, energy above the lowest 2.3 kJ/mol; a = 5.224 Å, c = 10.836 Å
   Ac (0.500, 0.000, 0.750): 12 Ac at 3.69–5.22 Å, 4 Cd at 3.76 Å
   Ac (0.500, 0.500, 0.000): 4 Cd at 3.69 Å, 12 Ac at 3.76–5.22 Å
   Cd (0.500, 0.500, 0.500): 12 Ac at 3.69–3.76 Å
b) P6_3/mmc, 148.6 Å³ per formula unit, energy above the lowest 0.0 kJ/mol; a = 7.581 Å, c = 5.972 Å
   Ac (0.348, 0.174, 0.750): 12 Ac at 3.63–5.22 Å, 4 Cd at 3.65–3.79 Å
   Cd (0.667, 0.333, 0.250): 12 Ac at 3.65–3.79 Å

* * *

Crystal structures of Ac3Ce

1) P6_3/mmc, 166.4 Å³ per formula unit, relative energy 2.8 kJ/mol; a = 7.841 Å, c = 6.252 Å
   Ac (0.338, 0.169, 0.750): 4 Ce at 3.84–3.92 Å, 8 Ac at 3.87–3.97 Å
   Ce (0.667, 0.333, 0.250): 12 Ac at 3.84–3.92 Å
2) I4/mmm, 165.3 Å³ per formula unit, relative energy 0.5 kJ/mol; a = 5.499 Å, c = 10.936 Å
   Ac (0.500, 0.000, 0.750): 4 Ce at 3.88 Å, 8 Ac at 3.88 Å
   Ac (0.500, 0.500, 0.000): 8 Ac at 3.88 Å, 4 Ce at 3.89 Å
   Ce (0.500, 0.500, 0.500): 12 Ac at 3.88 Å
3) Pm-3m, 165.0 Å³ per formula unit, relative energy 0.0 kJ/mol; a = 5.485 Å
   Ac (0.500, 0.000, 0.000): 4 Ce at 3.88 Å, 8 Ac at 3.88 Å
   Ce (0.500, 0.500, 0.500): 12 Ac at 3.88 Å

* * *

Crystal structures of Ac3Dy (±0.6 kcal/mol)

a) I4/mmm, 160.5 Å³ per formula unit, energy above the lowest 0.2 kcal/mol
   Ac: 4 Dy at 3.84 Å, 8 Ac at 3.84 Å
   Ac: 8 Ac at 3.84 Å, 4 Dy at 3.85 Å
   Dy: 12 Ac at 3.84 Å

b) P6_3/mmc, 162.1 Å³ per formula unit, energy above the lowest 0.0 kcal/mol
   Ac: 4 Dy at 3.80–3.89 Å, 8 Ac at 3.81–3.97 Å
   Dy: 12 Ac at 3.80–3.89 Å

* * *

Crystal structures of Ac3Tm (±3 kJ/mol)

a) P6_3/mmc, 161.7 Å³ per formula unit, relative energy 0.0 kJ/mol
   Ac: 4 Tm at 3.79–3.89 Å, 8 Ac at 3.81–3.97 Å
   Tm: 12 Ac at 3.79–3.89 Å

b) I4/mmm, 160.0 Å³ per formula unit, relative energy 1.3 kJ/mol
   Ac: 4 Tm at 3.84 Å, 8 Ac at 3.84 Å
   Ac: 8 Ac at 3.84 Å, 4 Tm at 3.84 Å
   Tm: 12 Ac at 3.84 Å